Mixtures of solids and their lowest-energy products at 0 K (calculated)

3 CuF2 + 2 Bi = 3 Cu + 2 BiF3   -2.16 ± 0.2 eV
RuBr3 + CrBr3: no products of lower energy found
GdCl3 + Bi: no products of lower energy found
CsBr + Ti: no products of lower energy found
LaBr3 + Ir: no products of lower energy found
BaF2 + Sr = Ba + SrF2   -0.19 ± 0.08 eV
RuF3 + Pt: no products of lower energy found
2 InI3 + 3 Ca = 2 In + 3 CaI2   -12.07 ± 0.2 eV